## Crystal structures (computed, ±0.05 eV/atom)

### K5NO4
Space group P1 (No. 1), 10 atoms in the conventional cell
Cell: a = 3.939 Å, b = 6.463 Å, c = 11.135 Å, α = 96.35 °, β = 90.03 °, γ = 107.63 °
K ×1 at 0.6111 0.5668 0.9041; neighbours 1 O at 2.46 Å
K ×1 at 0.9189 0.1832 0.2253; neighbours 4 O at 2.69–2.82 Å
K ×1 at 0.7093 0.7595 0.4609; neighbours 6 O at 2.71–2.86 Å
K ×1 at 0.0263 0.3957 0.5985; neighbours 6 O at 2.68–3.08 Å
K ×1 at 0.2894 0.9227 0.7313; neighbours 3 O at 2.56 Å
N ×1 at 0.3370 0.1221 0.4152; neighbours 3 O at 1.33 Å
O ×1 at 0.5096 0.3242 0.3904; neighbours 1 N at 1.34 Å, 5 K at 2.71–3.08 Å
O ×1 at 0.3161 0.9612 0.3264; neighbours 1 N at 1.34 Å, 4 K at 2.69–2.86 Å
O ×1 at 0.3823 0.0763 0.5261; neighbours 1 N at 1.33 Å, 5 K at 2.57–2.87 Å
O ×1 at 0.6580 0.6577 0.6945; neighbours 6 K at 2.46–2.75 Å
Volume 268.3 Å³ per formula unit, formation energy -0.936 eV/atom

---

### PtAu
Space group R-3m (No. 166), 6 atoms in the conventional cell
Cell: a = 2.794 Å, c = 13.988 Å
Pt ×3 at 0.6667 0.3333 0.8333; neighbours 6 Pt at 2.79 Å, 6 Au at 2.84 Å
Au ×3 at 0.0000 0.0000 0.0000; neighbours 6 Au at 2.79 Å, 6 Pt at 2.84 Å
Volume 31.5 Å³ per formula unit, formation energy 0.034 eV/atom

---

### CaNiVP2O9
Space group Pnma (No. 62), 56 atoms in the conventional cell
Cell: a = 14.076 Å, b = 6.372 Å, c = 7.309 Å
Ca ×4 at 0.2795 0.2500 0.3747; neighbours 7 O at 2.31–2.98 Å
V ×4 at 0.3813 0.2500 0.8442; neighbours 6 O at 1.66–2.14 Å
Ni ×4 at 0.5000 0.0000 0.5000; neighbours 6 O at 2.01–2.10 Å
P ×4 at 0.4369 0.7500 0.8532; neighbours 4 O at 1.50–1.54 Å
P ×4 at 0.1898 0.2500 0.8833; neighbours 4 O at 1.52–1.55 Å
O ×8 at 0.8704 0.5512 0.1114; neighbours 1 P at 1.52 Å, 1 Ni at 2.02 Å, 1 Ca at 2.31 Å
O ×4 at 0.9828 0.7500 0.8364; neighbours 1 P at 1.53 Å, 2 Ni at 2.01 Å
O ×4 at 0.4380 0.2500 0.6450; neighbours 1 V at 1.66 Å, 2 Ni at 2.10 Å, 1 Ca at 2.98 Å
O ×4 at 0.2538 0.2500 0.7101; neighbours 1 P at 1.55 Å, 1 V at 2.05 Å, 1 Ca at 2.48 Å
O ×8 at 0.8693 0.9393 0.6300; neighbours 1 P at 1.54 Å, 1 V at 2.00 Å, 1 Ca at 2.42 Å
O ×4 at 0.7666 0.2500 0.4639; neighbours 1 P at 1.55 Å, 1 V at 2.14 Å, 1 Ca at 2.48 Å
O ×4 at 0.9861 0.2500 0.4950; neighbours 1 P at 1.50 Å, 1 V at 1.89 Å
Volume 163.9 Å³ per formula unit, formation energy -2.634 eV/atom

---

### BaCaSn4O12
Space group Amm2 (No. 38), 36 atoms in the conventional cell
Cell: a = 8.212 Å, b = 8.327 Å, c = 7.565 Å
Ba ×2 at 0.0000 0.0000 0.5337; neighbours 12 O at 2.77–3.59 Å
Ca ×2 at 0.5000 0.0000 0.9737; neighbours 6 O at 2.33–2.50 Å
Sn ×8 at 0.7571 0.2250 0.2481; neighbours 6 O at 1.98–2.31 Å
O ×8 at 0.7265 0.1933 0.5050; neighbours 2 Sn at 1.98 Å, 1 Ba at 2.77 Å
O ×4 at 0.7537 0.0000 0.7905; neighbours 2 Sn at 2.31 Å, 1 Ca at 2.50 Å, 1 Ba at 2.80 Å
O ×4 at 0.7143 0.0000 0.1748; neighbours 2 Sn at 1.98 Å, 1 Ca at 2.33 Å, 1 Ba at 3.59 Å
O ×4 at 0.0000 0.2320 0.2598; neighbours 2 Sn at 2.00 Å, 2 Ba at 2.81–2.83 Å
O ×4 at 0.5000 0.7748 0.7658; neighbours 2 Sn at 2.16 Å, 1 Ca at 2.45 Å
Volume 258.6 Å³ per formula unit, formation energy -1.641 eV/atom

---

### Li3Co3MnO8
Space group C2/m (No. 12), 30 atoms in the conventional cell
Cell: a = 9.687 Å, b = 5.585 Å, c = 5.677 Å, β = 123.70 °
Li ×4 at 0.7500 0.7500 0.5000; neighbours 6 O at 2.07–2.12 Å
Li ×2 at 0.5000 0.0000 0.5000; neighbours 6 O at 2.09–2.12 Å
Mn ×2 at 0.0000 0.0000 0.0000; neighbours 6 O at 1.90 Å
Co ×4 at 0.7500 0.7500 0.0000; neighbours 6 O at 1.90–1.92 Å
Co ×2 at 0.0000 0.5000 0.0000; neighbours 6 O at 1.88 Å
O ×4 at 0.7625 0.0000 0.7804; neighbours 1 Mn at 1.91 Å, 2 Co at 1.92 Å, 3 Li at 2.07–2.12 Å
O ×8 at 0.5120 0.7508 0.7855; neighbours 2 Co at 1.89–1.92 Å, 1 Mn at 1.90 Å, 2 Li at 2.09–2.12 Å
O ×4 at 0.7337 0.0000 0.2115; neighbours 3 Co at 1.88–1.90 Å, 2 Li at 2.09 Å
Volume 127.8 Å³ per formula unit, formation energy -1.776 eV/atom

---

### Mo3As4O16
Space group P2_1/c (No. 14), 46 atoms in the conventional cell
Cell: a = 8.679 Å, b = 4.782 Å, c = 15.402 Å, β = 98.33 °
Mo ×4 at 0.2765 0.9470 0.1146; neighbours 6 O at 1.68–2.42 Å
Mo ×2 at 0.0000 0.5000 0.0000; neighbours 6 O at 1.90–2.15 Å
As ×4 at 0.3097 0.5156 0.8315; neighbours 3 O at 1.74–1.92 Å
As ×4 at 0.1092 0.9774 0.8941; neighbours 5 O at 1.71–2.02 Å
O ×4 at 0.7338 0.8805 0.7739; neighbours 1 As at 1.74 Å, 1 Mo at 1.92 Å
O ×4 at 0.8103 0.2791 0.5137; neighbours 1 As at 1.77 Å, 2 Mo at 2.15 Å
O ×4 at 0.1254 0.7410 0.8129; neighbours 2 As at 1.71–1.92 Å
O ×4 at 0.3532 0.8670 0.6498; neighbours 1 Mo at 1.70 Å
O ×4 at 0.9795 0.2456 0.3886; neighbours 1 As at 1.73 Å, 2 Mo at 2.07–2.42 Å
O ×4 at 0.2670 0.2953 0.3901; neighbours 2 As at 1.76–1.81 Å
O ×4 at 0.9153 0.7899 0.9235; neighbours 2 Mo at 1.90–2.10 Å, 1 As at 2.02 Å
O ×4 at 0.4207 0.1182 0.0756; neighbours 1 Mo at 1.68 Å
Volume 316.2 Å³ per formula unit, formation energy -1.511 eV/atom

---

### Na2MgCuO2
Space group Immm (No. 71), 12 atoms in the conventional cell
Cell: a = 3.063 Å, b = 4.542 Å, c = 11.211 Å
Na ×4 at 0.5000 0.5000 0.7700; neighbours 4 O at 2.24–2.56 Å
Mg ×2 at 0.0000 0.0000 0.0000; neighbours 4 O at 2.07 Å
Cu ×2 at 0.0000 0.0000 0.5000; neighbours 2 Cu at 3.06 Å
O ×4 at 0.5000 0.0000 0.8763; neighbours 2 Mg at 2.07 Å, 4 Na at 2.24–2.56 Å
Volume 78.0 Å³ per formula unit, formation energy -1.213 eV/atom

---

### BaCaNdSbO6
Space group Pnnn (No. 48), 40 atoms in the conventional cell, origin choice 2
Cell: a = 8.330 Å, b = 8.375 Å, c = 8.385 Å
Ba ×2 at 0.7500 0.7500 0.7500; neighbours 12 O at 2.81–3.08 Å
Ba ×2 at 0.7500 0.2500 0.2500; neighbours 12 O at 2.64–3.45 Å
Ca ×2 at 0.2500 0.7500 0.2500; neighbours 4 O at 2.40 Å
Ca ×2 at 0.2500 0.2500 0.7500; neighbours 8 O at 2.49–2.90 Å
Nd ×4 at 0.0000 0.0000 0.0000; neighbours 6 O at 2.27–2.33 Å
Sb ×4 at 0.5000 0.5000 0.5000; neighbours 6 O at 1.97–2.00 Å
O ×8 at 0.5577 0.7300 0.4760; neighbours 1 Sb at 2.00 Å, 1 Nd at 2.32 Å, 1 Ca at 2.49 Å, 2 Ba at 2.81–3.45 Å
O ×8 at 0.7294 0.4462 0.5431; neighbours 1 Sb at 2.00 Å, 1 Nd at 2.33 Å, 1 Ca at 2.40 Å, 2 Ba at 2.96–3.08 Å
O ×8 at 0.4663 0.5209 0.7318; neighbours 1 Sb at 1.97 Å, 1 Nd at 2.27 Å, 2 Ba at 2.64–3.05 Å, 1 Ca at 2.90 Å
Volume 146.2 Å³ per formula unit, formation energy -2.922 eV/atom


## Crystal structure (±0.05 eV per atom)

Pb5Ge2N6
Space group C2/c (No. 15), 52 atoms in the conventional cell
Cell: a = 9.288 Å, b = 6.955 Å, c = 14.572 Å, β = 96.70 °
Ge ×8 at 0.7649 0.1788 0.0885; neighbours 4 N at 1.80–1.92 Å, 1 Ge at 2.75 Å
Pb ×8 at 0.5694 0.2285 0.4720; neighbours 4 N at 2.31–2.87 Å
Pb ×8 at 0.1368 0.0551 0.1883; neighbours 3 N at 2.26–2.30 Å
Pb ×4 at 0.5000 0.0374 0.2500; neighbours 2 N at 2.27 Å
N ×8 at 0.8935 0.0296 0.1580; neighbours 1 Ge at 1.80 Å, 3 Pb at 2.26–2.87 Å
N ×8 at 0.6069 0.2342 0.1536; neighbours 1 Ge at 1.88 Å, 3 Pb at 2.27–2.31 Å
N ×8 at 0.3414 0.8943 0.0276; neighbours 2 Ge at 1.92 Å, 2 Pb at 2.47–2.50 Å
Volume 233.7 Å³ per formula unit, formation energy 5.97 eV per formula unit